Relaxed crystal structures (calculated, from a machine-learned potential, ±0.05 eV per atom)

BaRh2
Space group Fd-3m (No. 227), 24 atoms in the conventional cell, origin choice 2
Cell: a = 7.824 Å
Ba ×8 at 0.3750 0.3750 0.8750; neighbours 12 Rh at 3.24 Å, 4 Ba at 3.39 Å
Rh ×16 at 0.2500 0.2500 0.5000; neighbours 6 Rh at 2.77 Å, 6 Ba at 3.24 Å
Volume 59.9 Å³ per formula unit, formation energy -0.26 eV per formula unit
Same arrangement of atoms: ZrMn2, BaPt2, NaAg2, Cr2Ni

BaRh2Si2
Space group P2_1/c (No. 14), 20 atoms in the conventional cell
Cell: a = 7.907 Å, b = 6.612 Å, c = 7.680 Å, β = 91.79 °
Ba ×4 at 0.7358 0.6152 0.9978; neighbours 10 Rh at 3.21–4.33 Å, 9 Si at 3.36–3.88 Å, 4 Ba at 4.03–4.45 Å
Si ×4 at 0.4254 0.5783 0.6269; neighbours 4 Rh at 2.35–2.40 Å, 1 Si at 2.53 Å, 5 Ba at 3.36–3.88 Å
Si ×4 at 0.9362 0.3489 0.6866; neighbours 4 Rh at 2.31–2.35 Å, 4 Ba at 3.37–3.73 Å
Rh ×4 at 0.1225 0.8973 0.1111; neighbours 4 Si at 2.31–2.40 Å, 3 Rh at 2.88–2.94 Å, 5 Ba at 3.49–4.33 Å
Rh ×4 at 0.6395 0.1693 0.1707; neighbours 4 Si at 2.35–2.40 Å, 2 Rh at 2.90–2.94 Å, 5 Ba at 3.21–3.99 Å
Volume 100.3 Å³ per formula unit, formation energy -4.26 eV per formula unit

BaRh2Si9
Space group C2/c (No. 15), 48 atoms in the conventional cell
Cell: a = 6.213 Å, b = 21.189 Å, c = 6.232 Å, β = 90.48 °
Ba ×4 at 0.5000 0.1882 0.7500; neighbours 18 Si at 3.25–3.66 Å, 4 Rh at 4.01 Å, 4 Ba at 5.11–5.14 Å
Si ×8 at 0.0007 0.1594 0.5243; neighbours 1 Rh at 2.38 Å, 3 Si at 2.39–2.42 Å, 3 Ba at 3.45–3.65 Å
Si ×8 at 0.2275 0.3415 0.7523; neighbours 1 Rh at 2.38 Å, 3 Si at 2.39–2.42 Å, 3 Ba at 3.48–3.66 Å
Si ×8 at 0.3695 0.4561 0.6104; neighbours 2 Si at 2.37–2.42 Å, 3 Rh at 2.45–2.66 Å
Si ×8 at 0.3733 0.0452 0.8893; neighbours 2 Si at 2.35–2.42 Å, 3 Rh at 2.42–2.67 Å, 1 Ba at 3.25 Å
Si ×4 at 0.0000 0.2504 0.7500; neighbours 4 Si at 2.39 Å, 4 Ba at 3.38 Å
Rh ×4 at 0.0000 0.0686 0.7500; neighbours 8 Si at 2.38–2.66 Å, 2 Ba at 4.01 Å
Rh ×4 at 0.0000 0.4320 0.7500; neighbours 8 Si at 2.38–2.67 Å, 2 Ba at 4.02 Å
Volume 205.1 Å³ per formula unit, formation energy -4.40 eV per formula unit

BaS3
Space group P-42_1m (No. 113), 8 atoms in the conventional cell
Cell: a = 6.831 Å, c = 4.139 Å
Ba ×2 at 0.0000 0.0000 0.5000; neighbours 12 S at 3.19–3.52 Å
S ×4 at 0.1806 0.3194 0.9787; neighbours 1 S at 2.08 Å, 4 Ba at 3.19–3.31 Å
S ×2 at 0.0000 0.5000 0.7055; neighbours 2 S at 2.08 Å, 4 Ba at 3.52 Å
Volume 96.6 Å³ per formula unit, formation energy -5.29 eV per formula unit

Ba2S3
Space group I4_1md (No. 109), 20 atoms in the conventional cell
Cell: a = 5.919 Å, c = 16.001 Å
Ba ×4 at 0.5000 0.5000 0.2035; neighbours 9 S at 3.05–3.30 Å
Ba ×4 at 0.5000 0.5000 0.8026; neighbours 9 S at 3.07–3.79 Å
S ×8 at 0.8213 0.0000 0.8902; neighbours 1 S at 2.12 Å, 6 Ba at 3.17–3.79 Å
S ×4 at 0.0000 0.5000 0.7507; neighbours 6 Ba at 3.05–3.24 Å
Volume 140.2 Å³ per formula unit, formation energy -9.80 eV per formula unit

BaS2
Space group C2/c (No. 15), 12 atoms in the conventional cell
Cell: a = 9.267 Å, b = 4.741 Å, c = 8.945 Å, β = 118.12 °
Ba ×4 at 0.0000 0.8589 0.2500; neighbours 8 S at 3.14–3.22 Å
S ×8 at 0.6599 0.8555 0.5198; neighbours 1 S at 2.11 Å, 4 Ba at 3.14–3.22 Å
Volume 86.7 Å³ per formula unit, formation energy -5.13 eV per formula unit